Crystal structures (calculated, from a machine-learned potential, ±5 kJ/mol per atom)

### Cs2SnH6O12
Space group P-3 (No. 147), 21 atoms in the conventional cell
Cell: a = 7.506 Å, c = 5.094 Å
Cs ×2 at 0.3333 0.6667 0.3931; neighbours 15 O at 3.04–3.65 Å
Sn ×1 at 0.0000 0.0000 0.5000; neighbours 12 O at 2.07–2.93 Å
H ×6 at 0.2675 0.2986 0.9923; neighbours 1 O at 0.99 Å
O ×6 at 0.0691 0.2565 0.7251; neighbours 1 O at 1.47 Å, 1 Sn at 2.07 Å, 2 Cs at 3.19–3.40 Å
O ×6 at 0.2835 0.3578 0.8141; neighbours 1 H at 0.99 Å, 1 O at 1.47 Å, 1 Sn at 2.93 Å, 3 Cs at 3.04–3.65 Å
Volume 248.5 Å³ per formula unit, formation energy -1803 kJ/mol

---

### Ca9LaMnTi9O30
Space group P1 (No. 1), 100 atoms in the conventional cell
Cell: a = 5.371 Å, b = 5.446 Å, c = 38.206 Å, α = 89.92 °, β = 89.87 °, γ = 89.67 °
Ca: neighbours 10 O at 2.30–3.13 Å
La: neighbours 12 O at 2.37–3.30 Å
Ti: neighbours 6 O at 1.84–2.15 Å
Mn: neighbours 6 O at 1.92–2.17 Å
O: neighbours 0 to 2 Ti at 1.84–2.15 Å, 0 to 4 Ca at 2.30–3.13 Å, 0 to 4 La at 2.37–3.30 Å, 0 to 2 Mn at 1.92–2.17 Å
Volume 558.7 Å³ per formula unit, formation energy -16430 kJ/mol

---

### Ag2FeSnS4
Space group I-42m (No. 121), 16 atoms in the conventional cell
Cell: a = 5.513 Å, c = 11.917 Å
Fe ×2 at 0.0000 0.0000 0.5000; neighbours 4 S at 2.35 Å
Ag ×4 at 0.5000 0.0000 0.2500; neighbours 4 S at 2.53 Å
Sn ×2 at 0.0000 0.0000 0.0000; neighbours 4 S at 2.40 Å
S ×8 at 0.2539 0.7461 0.1144; neighbours 1 Fe at 2.35 Å, 1 Sn at 2.40 Å, 2 Ag at 2.53 Å
Volume 181.1 Å³ per formula unit, formation energy -292 kJ/mol

---

### TeO2
Space group P-1 (No. 2), 12 atoms in the conventional cell
Cell: a = 4.257 Å, b = 5.692 Å, c = 7.469 Å, α = 91.84 °, β = 90.42 °, γ = 99.48 °
Te ×2 at 0.6717 0.3228 0.8719; neighbours 4 O at 1.85–2.18 Å
Te ×2 at 0.2648 0.8109 0.6006; neighbours 4 O at 1.93–2.24 Å
O ×2 at 0.5176 0.6195 0.8629; neighbours 2 Te at 1.91–2.18 Å
O ×2 at 0.3155 0.0964 0.8181; neighbours 2 Te at 1.85–2.24 Å
O ×2 at 0.7640 0.3911 0.6139; neighbours 2 Te at 1.93–2.01 Å
O ×2 at 0.7272 0.9161 0.5595; neighbours 2 Te at 1.99 Å
Volume 44.6 Å³ per formula unit, formation energy -308 kJ/mol